# Crystal structures (calculated, machine-learned potential, ±0.03 eV per atom)

### LiMnP4O12
Space group P2_1/c (No. 14), 72 atoms in the conventional cell
Cell: a = 9.075 Å, b = 12.555 Å, c = 8.211 Å, β = 91.34 °
Li ×4 at 0.2511 0.0022 0.0049; neighbours 4 O at 1.87–2.10 Å
Mn ×4 at 0.2498 0.9985 0.3707; neighbours 6 O at 1.90–2.13 Å
P ×4 at 0.5033 0.1497 0.4697; neighbours 4 O at 1.50–1.57 Å
P ×4 at 0.0017 0.6369 0.3145; neighbours 4 O at 1.46–1.60 Å
P ×4 at 0.9951 0.6498 0.9554; neighbours 4 O at 1.48–1.58 Å
P ×4 at 0.5039 0.6385 0.6712; neighbours 4 O at 1.46–1.61 Å
O ×4 at 0.3680 0.1242 0.3694; neighbours 1 P at 1.50 Å, 1 Mn at 1.91 Å
O ×4 at 0.8776 0.5682 0.9485; neighbours 1 P at 1.48 Å, 1 Mn at 2.09 Å
O ×4 at 0.8660 0.3964 0.5946; neighbours 1 P at 1.46 Å, 1 Li at 1.88 Å
O ×4 at 0.8737 0.9396 0.8023; neighbours 1 P at 1.51 Å, 1 Mn at 1.95 Å, 1 Li at 2.10 Å
O ×4 at 0.9580 0.1771 0.3624; neighbours 2 P at 1.58 Å
O ×4 at 0.5431 0.6780 0.8527; neighbours 2 P at 1.57–1.60 Å
O ×4 at 0.3779 0.9328 0.5312; neighbours 1 P at 1.50 Å, 1 Mn at 1.92 Å
O ×4 at 0.5704 0.2554 0.4030; neighbours 2 P at 1.56–1.61 Å
O ×4 at 0.1334 0.8724 0.3640; neighbours 1 P at 1.50 Å, 1 Mn at 1.90 Å
O ×4 at 0.6400 0.6123 0.5883; neighbours 1 P at 1.46 Å, 1 Li at 1.87 Å
O ×4 at 0.9305 0.7418 0.3896; neighbours 2 P at 1.57–1.60 Å
O ×4 at 0.3800 0.5608 0.6778; neighbours 1 P at 1.49 Å, 1 Li at 1.98 Å, 1 Mn at 2.13 Å
Volume 233.8 Å³ per formula unit, formation energy -43.68 eV per formula unit

---

### LiMnP2O7
Space group Pc (No. 7), 44 atoms in the conventional cell
Cell: a = 8.214 Å, b = 5.055 Å, c = 13.675 Å, β = 117.33 °
Li ×2 at 0.0826 0.4558 0.2072; neighbours 5 O at 1.98–2.45 Å
Li ×2 at 0.4996 0.9498 0.5820; neighbours 4 O at 1.89–1.97 Å
Mn ×2 at 0.7668 0.0294 0.5143; neighbours 6 O at 1.88–2.51 Å
Mn ×2 at 0.2330 0.5207 0.9707; neighbours 6 O at 1.86–2.37 Å
P ×2 at 0.1923 0.0109 0.6185; neighbours 4 O at 1.50–1.60 Å
P ×2 at 0.8024 0.5429 0.3842; neighbours 4 O at 1.49–1.59 Å
P ×2 at 0.6775 0.5318 0.1421; neighbours 4 O at 1.49–1.58 Å
P ×2 at 0.3217 0.9700 0.3519; neighbours 4 O at 1.50–1.60 Å
O ×2 at 0.2017 0.2429 0.8656; neighbours 1 P at 1.53 Å, 1 Mn at 1.94 Å, 1 Li at 2.45 Å
O ×2 at 0.4847 0.4327 0.0634; neighbours 1 P at 1.53 Å, 1 Mn at 1.92 Å, 1 Li at 1.95 Å
O ×2 at 0.2769 0.8541 0.0525; neighbours 1 P at 1.53 Å, 1 Li at 1.95 Å, 1 Mn at 1.96 Å
O ×2 at 0.5149 0.9387 0.4428; neighbours 1 P at 1.51 Å, 1 Mn at 1.89 Å, 1 Li at 1.97 Å
O ×2 at 0.6690 0.5310 0.2553; neighbours 2 P at 1.58 Å
O ×2 at 0.9818 0.5774 0.8989; neighbours 1 P at 1.52 Å, 1 Mn at 1.86 Å
O ×2 at 0.8239 0.8341 0.4170; neighbours 1 P at 1.53 Å, 1 Mn at 1.88 Å
O ×2 at 0.7064 0.3827 0.4335; neighbours 1 P at 1.49 Å, 1 Mn at 2.04 Å
O ×2 at 0.0147 0.8624 0.1041; neighbours 1 P at 1.52 Å, 1 Mn at 1.91 Å, 1 Li at 2.41 Å
O ×2 at 0.1875 0.2840 0.1059; neighbours 1 P at 1.50 Å, 1 Li at 2.12 Å, 1 Mn at 2.37 Å
O ×2 at 0.7043 0.8232 0.1240; neighbours 1 P at 1.53 Å, 1 Li at 1.89 Å, 1 Mn at 1.94 Å
O ×2 at 0.2446 0.7564 0.8402; neighbours 1 P at 1.50 Å, 1 Li at 2.00 Å, 1 Mn at 2.18 Å
O ×2 at 0.3351 0.9055 0.2415; neighbours 2 P at 1.60 Å
O ×2 at 0.8222 0.6493 0.6434; neighbours 1 P at 1.49 Å, 1 Li at 1.98 Å, 1 Mn at 2.51 Å
Volume 126.1 Å³ per formula unit, formation energy -26.77 eV per formula unit

---

### LiMnPO5
Space group Pnma (No. 62), 32 atoms in the conventional cell
Cell: a = 7.437 Å, b = 5.820 Å, c = 7.518 Å
Li ×4 at 0.6242 0.2500 0.1604; neighbours 5 O at 1.80–2.48 Å
Mn ×4 at 0.5000 0.0000 0.5000; neighbours 6 O at 1.84–1.95 Å
P ×4 at 0.6519 0.7500 0.1765; neighbours 4 O at 1.46–1.61 Å
O ×4 at 0.4810 0.2500 0.9667; neighbours 1 P at 1.46 Å, 1 Li at 1.80 Å
O ×4 at 0.6097 0.7500 0.6036; neighbours 2 Mn at 1.84 Å, 2 Li at 2.02–2.48 Å
O ×8 at 0.6496 0.9668 0.2952; neighbours 1 P at 1.55 Å, 1 Mn at 1.91 Å, 1 Li at 1.94 Å
O ×4 at 0.6483 0.2500 0.5926; neighbours 1 P at 1.61 Å, 2 Mn at 1.95 Å
Volume 81.4 Å³ per formula unit, formation energy -17.83 eV per formula unit

---

### LiMnP2O7
Space group P1 (No. 1), 88 atoms in the conventional cell
Cell: a = 9.447 Å, b = 9.662 Å, c = 10.795 Å, α = 99.00 °, β = 90.07 °, γ = 90.01 °
Li: neighbours 4 to 5 O at 1.77–2.48 Å
Mn: neighbours 5 to 6 O at 1.87–2.63 Å
P: neighbours 4 O at 1.46–1.61 Å
O: neighbours 1 to 2 P at 1.46–1.61 Å, 0 to 2 Li at 1.77–2.48 Å, 0 to 2 Mn at 1.87–2.63 Å
Volume 121.7 Å³ per formula unit, formation energy -26.46 eV per formula unit

---

### LiMnPO4
Space group Pnma (No. 62), 28 atoms in the conventional cell
Cell: a = 9.174 Å, b = 6.326 Å, c = 4.965 Å
Li ×4 at 0.5000 0.5000 0.5000; neighbours 6 O at 1.97–2.39 Å
Mn ×4 at 0.1426 0.2500 0.5247; neighbours 4 O at 2.08–2.16 Å
P ×4 at 0.6808 0.7500 0.9635; neighbours 4 O at 1.54 Å
O ×4 at 0.6502 0.7500 0.2676; neighbours 1 P at 1.54 Å, 1 Mn at 2.16 Å, 2 Li at 2.39 Å
O ×4 at 0.6537 0.2500 0.4021; neighbours 1 P at 1.55 Å, 1 Mn at 2.12 Å, 2 Li at 2.17 Å
O ×8 at 0.6110 0.5552 0.8317; neighbours 1 P at 1.54 Å, 1 Li at 1.97 Å, 1 Mn at 2.08 Å
Volume 72.0 Å³ per formula unit, formation energy -17.63 eV per formula unit

---

### Li5Mn4P8O28
Space group P1 (No. 1), 90 atoms in the conventional cell
Cell: a = 9.590 Å, b = 9.633 Å, c = 10.871 Å, α = 79.92 °, β = 89.70 °, γ = 89.82 °
Li: neighbours 4 to 5 O at 1.79–2.40 Å
Mn: neighbours 5 to 6 O at 1.85–2.54 Å
P: neighbours 4 O at 1.47–1.61 Å
O: neighbours 1 to 2 P at 1.47–1.61 Å, 0 to 2 Li at 1.79–2.40 Å, 0 to 2 Mn at 1.85–2.54 Å
Volume 494.4 Å³ per formula unit, formation energy -110.70 eV per formula unit

---

### LiMnP4O12
Space group C2/c (No. 15), 72 atoms in the conventional cell
Cell: a = 15.420 Å, b = 7.253 Å, c = 9.396 Å, β = 124.45 °
Li ×4 at 0.0000 0.7063 0.7500; neighbours 6 O at 1.85–2.44 Å
Mn ×4 at 0.0000 0.1557 0.7500; neighbours 6 O at 1.89–2.15 Å
P ×8 at 0.3659 0.6690 0.3363; neighbours 4 O at 1.48–1.58 Å
P ×8 at 0.3670 0.0739 0.3633; neighbours 4 O at 1.46–1.60 Å
O ×8 at 0.8943 0.7107 0.2769; neighbours 1 P at 1.49 Å, 1 Mn at 2.03 Å
O ×8 at 0.3577 0.8769 0.2803; neighbours 2 P at 1.58–1.59 Å, 1 Li at 2.44 Å
O ×8 at 0.8889 0.1526 0.5138; neighbours 1 P at 1.50 Å, 1 Mn at 1.89 Å
O ×8 at 0.2530 0.5971 0.2013; neighbours 2 P at 1.55–1.60 Å
O ×8 at 0.0607 0.9178 0.6980; neighbours 1 P at 1.48 Å, 1 Li at 2.00 Å, 1 Mn at 2.15 Å
O ×8 at 0.0715 0.5635 0.9481; neighbours 1 P at 1.46 Å, 1 Li at 1.85 Å
Volume 216.7 Å³ per formula unit, formation energy -42.96 eV per formula unit

---

### LiMnP3O9
Space group P2_12_12_1 (No. 19), 56 atoms in the conventional cell
Cell: a = 5.176 Å, b = 10.162 Å, c = 12.886 Å
Li ×4 at 0.6161 0.5880 0.6227; neighbours 3 O at 1.91–2.04 Å
Mn ×4 at 0.0464 0.5616 0.4083; neighbours 5 O at 2.08–2.15 Å
P ×4 at 0.3899 0.5811 0.1300; neighbours 4 O at 1.47–1.61 Å
P ×4 at 0.9325 0.6347 0.8678; neighbours 4 O at 1.48–1.61 Å
P ×4 at 0.5357 0.7169 0.3160; neighbours 4 O at 1.48–1.59 Å
O ×4 at 0.9542 0.5136 0.5662; neighbours 1 P at 1.50 Å, 1 Li at 2.04 Å, 1 Mn at 2.15 Å
O ×4 at 0.1184 0.5510 0.1539; neighbours 1 P at 1.47 Å, 1 Li at 1.91 Å
O ×4 at 0.1008 0.5446 0.9277; neighbours 1 P at 1.48 Å, 1 Mn at 2.14 Å
O ×4 at 0.5497 0.5978 0.2361; neighbours 2 P at 1.59–1.61 Å
O ×4 at 0.6624 0.5942 0.8450; neighbours 1 P at 1.49 Å, 1 Mn at 2.08 Å
O ×4 at 0.2682 0.7279 0.3592; neighbours 1 P at 1.50 Å, 1 Li at 2.04 Å, 1 Mn at 2.14 Å
O ×4 at 0.7540 0.7073 0.3895; neighbours 1 P at 1.48 Å, 1 Mn at 2.13 Å
O ×4 at 0.0815 0.6630 0.7606; neighbours 2 P at 1.59–1.61 Å
O ×4 at 0.4299 0.7235 0.0793; neighbours 2 P at 1.59 Å
Volume 169.5 Å³ per formula unit, formation energy -34.57 eV per formula unit